## Crystal structure (calculated, ±5 kJ/mol per atom)

### NdCuGe2
Space group Cmcm (No. 63), 16 atoms in the conventional cell
Cell: a = 4.220 Å, b = 17.200 Å, c = 4.143 Å
Nd ×4; neighbours 10 Ge at 3.16–3.29 Å, 5 Cu at 3.20–3.80 Å, 6 Nd at 4.13–4.22 Å
Cu ×4; neighbours 5 Ge at 2.34–2.46 Å, 5 Nd at 3.20–3.80 Å
Ge ×4; neighbours 1 Cu at 2.34 Å, 2 Ge at 2.47 Å, 6 Nd at 3.16–3.24 Å
Ge ×4; neighbours 4 Cu at 2.45 Å, 4 Nd at 3.24–3.29 Å
Volume 75.2 Å³ per formula unit, formation energy -260 kJ/mol